## Crystal structures (calculated, from a machine-learned potential, ±1.2 kcal/mol per atom)

NaNbS6
Space group Cc (No. 9), 32 atoms in the conventional cell
Cell: a = 7.381 Å, b = 12.628 Å, c = 7.128 Å, β = 96.80 °
Na ×4; neighbours 9 S at 2.89–3.29 Å
Nb ×4; neighbours 9 S at 2.49–2.70 Å
S ×4; neighbours 1 S at 2.06 Å, 2 Nb at 2.51–2.70 Å, 1 Na at 2.98 Å
S ×4; neighbours 1 S at 2.05 Å, 1 Nb at 2.54 Å, 2 Na at 2.91–3.18 Å
S ×4; neighbours 1 S at 2.05 Å, 2 Nb at 2.51–2.57 Å, 1 Na at 3.02 Å
S ×4; neighbours 1 S at 2.06 Å, 1 Nb at 2.53 Å, 2 Na at 3.09–3.29 Å
S ×4; neighbours 1 S at 2.05 Å, 1 Nb at 2.49 Å, 2 Na at 2.89–3.07 Å
S ×4; neighbours 1 S at 2.05 Å, 2 Nb at 2.59–2.62 Å, 1 Na at 3.11 Å
Volume 164.9 Å³ per formula unit, formation energy -142 kcal/mol

---

Pm2AuSn
Space group Fm-3m (No. 225), 16 atoms in the conventional cell
Cell: a = 7.446 Å
Pm ×8; neighbours 4 Sn at 3.22 Å, 4 Au at 3.22 Å, 6 Pm at 3.72 Å
Sn ×4; neighbours 8 Pm at 3.22 Å
Au ×4; neighbours 8 Pm at 3.22 Å
Volume 103.2 Å³ per formula unit, formation energy -73 kcal/mol
Same arrangement of atoms: Nd2AgTl, Ca2MgCd, Er2ZnAl, Ru2AlSi

---

Tl2Ba2CuO6
Space group Cmce (No. 64), 44 atoms in the conventional cell
Cell: a = 5.414 Å, b = 23.386 Å, c = 5.485 Å
Ba ×8; neighbours 9 O at 2.69–3.08 Å
Tl ×8; neighbours 6 O at 1.99–3.11 Å
Cu ×4; neighbours 4 O at 1.93 Å
O ×8; neighbours 5 Tl at 2.04–3.11 Å, 1 Ba at 3.08 Å
O ×8; neighbours 1 Tl at 1.99 Å, 4 Ba at 2.84–2.88 Å
O ×8; neighbours 2 Cu at 1.93 Å, 4 Ba at 2.69 Å
Volume 173.6 Å³ per formula unit, formation energy -421 kcal/mol


## Crystal structures (±0.05 eV per atom)

### Na4MgInP3O12
Space group R3c (No. 161), 126 atoms in the conventional cell
Cell: a = 9.011 Å, c = 21.242 Å
Na ×18 at 0.9721 0.6735 0.9154; neighbours 7 O at 2.45–3.05 Å
Na ×6 at 0.6667 0.3333 0.8319; neighbours 6 O at 2.36–2.41 Å
Mg ×6 at 0.6667 0.3333 0.6859; neighbours 6 O at 2.04–2.13 Å
In ×6 at 0.6667 0.3333 0.9838; neighbours 6 O at 2.08–2.16 Å
P ×18 at 0.6353 0.6674 0.9181; neighbours 4 O at 1.52–1.55 Å
O ×18 at 0.8698 0.3390 0.6417; neighbours 1 P at 1.52 Å, 1 Mg at 2.04 Å, 1 Na at 2.50 Å
O ×18 at 0.4499 0.3198 0.0236; neighbours 1 P at 1.54 Å, 1 In at 2.08 Å, 2 Na at 2.52–3.05 Å
O ×18 at 0.6815 0.1612 0.7510; neighbours 1 P at 1.53 Å, 1 Mg at 2.13 Å, 3 Na at 2.36–2.46 Å
O ×18 at 0.6552 0.5065 0.9164; neighbours 1 P at 1.55 Å, 1 In at 2.16 Å, 3 Na at 2.41–2.59 Å
Volume 248.9 Å³ per formula unit, formation energy -54.56 eV per formula unit

---

### NaBa4Al2B8Br3O18
Space group P4_2nm (No. 102), 72 atoms in the conventional cell
Cell: a = 12.145 Å, c = 6.838 Å
Ba ×8 at 0.0211 0.7262 0.9912; neighbours 7 O at 2.75–3.31 Å, 3 Br at 3.19–3.38 Å
Na ×2 at 0.0000 0.0000 0.3293; neighbours 4 O at 2.51 Å, 1 Br at 2.86 Å
Al ×4 at 0.7056 0.7056 0.9983; neighbours 4 O at 1.75 Å
B ×8 at 0.9690 0.7692 0.5295; neighbours 3 O at 1.35–1.38 Å
B ×4 at 0.8194 0.8194 0.2935; neighbours 4 O at 1.43–1.52 Å
B ×4 at 0.7715 0.7715 0.6258; neighbours 4 O at 1.43–1.48 Å
Br ×2 at 0.0000 0.0000 0.9114; neighbours 1 Na at 2.86 Å, 4 Ba at 3.38 Å
Br ×4 at 0.0000 0.5000 0.7577; neighbours 4 Ba at 3.19–3.31 Å
O ×4 at 0.7021 0.7021 0.7417; neighbours 1 B at 1.43 Å, 1 Al at 1.76 Å, 2 Ba at 2.92 Å
O ×8 at 0.5749 0.7386 0.0883; neighbours 1 B at 1.35 Å, 1 Al at 1.75 Å, 1 Ba at 2.86 Å
O ×4 at 0.8013 0.8013 0.0894; neighbours 1 B at 1.43 Å, 1 Al at 1.76 Å, 2 Ba at 2.90 Å
O ×8 at 0.9404 0.8020 0.3426; neighbours 2 B at 1.38–1.52 Å, 1 Na at 2.51 Å, 1 Ba at 2.75 Å
O ×4 at 0.7507 0.7507 0.4175; neighbours 2 B at 1.45 Å, 2 Ba at 2.85 Å
O ×8 at 0.8892 0.7479 0.6663; neighbours 2 B at 1.37–1.48 Å, 2 Ba at 2.75–3.31 Å
Volume 504.2 Å³ per formula unit, formation energy -107.56 eV per formula unit

---

### HgTl2Bi
Space group I4/mmm (No. 139), 8 atoms in the conventional cell
Cell: a = 5.443 Å, c = 7.662 Å
Tl ×4 at 0.5000 0.0000 0.7500; neighbours 4 Hg at 3.33 Å, 4 Bi at 3.33 Å
Hg ×2 at 0.0000 0.0000 0.0000; neighbours 8 Tl at 3.33 Å
Bi ×2 at 0.0000 0.0000 0.5000; neighbours 8 Tl at 3.33 Å
Volume 113.5 Å³ per formula unit, formation energy -0.09 eV per formula unit

---

### CsSi
Space group I4_1/acd (No. 142), 64 atoms in the conventional cell, origin choice 2
Cell: a = 11.194 Å, c = 18.214 Å
Cs ×16 at 0.7500 0.3925 0.5000; neighbours 8 Si at 3.69–3.94 Å, 12 Cs at 3.80–6.09 Å
Cs ×16 at 0.6191 0.8691 0.1250; neighbours 6 Si at 3.74–3.88 Å, 11 Cs at 3.77–6.04 Å
Si ×32 at 0.5569 0.6576 0.4217; neighbours 3 Si at 2.42 Å, 7 Cs at 3.69–3.94 Å
Volume 71.3 Å³ per formula unit, formation energy -0.25 eV per formula unit